Crystal structures (computed, machine-learned potential, ±0.05 eV/atom)

### ZnHNO4
Space group Pna2_1 (No. 33), 28 atoms in the conventional cell
Cell: a = 9.085 Å, b = 7.900 Å, c = 4.609 Å
Zn ×4 at 0.3747 0.2360 0.1227; neighbours 4 O at 1.81–2.07 Å
H ×4 at 0.4949 0.4770 0.0108; neighbours 1 O at 0.97 Å
N ×4 at 0.6235 0.1090 0.4016; neighbours 3 O at 1.24–1.26 Å
O ×4 at 0.4865 0.0934 0.4269; neighbours 1 N at 1.26 Å, 1 Zn at 2.07 Å
O ×4 at 0.6740 0.2468 0.3150; neighbours 1 N at 1.25 Å, 1 Zn at 2.03 Å
O ×4 at 0.7073 0.9899 0.4599; neighbours 1 N at 1.24 Å, 1 Zn at 2.07 Å
O ×4 at 0.4538 0.3925 0.8807; neighbours 1 H at 0.97 Å, 1 Zn at 1.81 Å
Volume 82.7 Å³ per formula unit, formation energy −0.741 eV/atom

### PN2H
Space group P2_12_12_1 (No. 19), 16 atoms in the conventional cell
Cell: a = 4.645 Å, b = 4.653 Å, c = 7.016 Å
P ×4 at 0.4802 0.7621 0.8848; neighbours 4 N at 1.59–1.66 Å
H ×4 at 0.1442 0.5561 0.6896; neighbours 1 N at 1.02 Å
N ×4 at 0.3497 0.5198 0.7348; neighbours 1 H at 1.02 Å, 2 P at 1.66 Å
N ×4 at 0.2121 0.9027 0.9899; neighbours 2 P at 1.59 Å
Volume 37.9 Å³ per formula unit, formation energy −0.399 eV/atom

### PN2H
Space group P2/c (No. 13), 32 atoms in the conventional cell
Cell: a = 7.840 Å, b = 4.809 Å, c = 8.139 Å, β = 108.61 °
P ×4 at 0.6824 0.2971 0.2303; neighbours 4 N at 1.57–1.67 Å
P ×4 at 0.8177 0.1853 0.6153; neighbours 4 N at 1.56–1.67 Å
H ×4 at 0.5362 0.7148 0.1305; neighbours 1 N at 1.02 Å
H ×4 at 0.9662 0.3076 0.4277; neighbours 1 N at 1.02 Å
N ×2 at 0.5000 0.1967 0.2500; neighbours 2 P at 1.57 Å
N ×4 at 0.8364 0.2846 0.4258; neighbours 1 H at 1.02 Å, 2 P at 1.66 Å
N ×4 at 0.6595 0.6247 0.1584; neighbours 1 H at 1.02 Å, 2 P at 1.67 Å
N ×2 at 0.0000 0.2785 0.7500; neighbours 2 P at 1.56 Å
N ×4 at 0.7554 0.1303 0.0981; neighbours 2 P at 1.59 Å
Volume 36.4 Å³ per formula unit, formation energy −0.391 eV/atom


### PN2H
Space group I2_12_12_1 (No. 24), 16 atoms in the conventional cell
Cell: a = 4.691 Å, b = 4.704 Å, c = 6.962 Å
P ×4 at 0.5000 0.7500 0.1149
H ×4 at 0.3655 0.5000 0.7500
N ×4 at 0.7500 0.5996 0.0000
N ×4 at 0.1490 0.5000 0.7500
Volume 38.4 Å³ per formula unit, formation energy −0.395 eV/atom

### Rb3H12N5
Space group I2_13 (No. 199), 80 atoms in the conventional cell
Cell: a = 9.852 Å
Rb ×12 at 0.5000 0.2500 0.1702
H ×24 at 0.1998 0.2621 0.0634
H ×24 at 0.9513 0.8715 0.0087
N ×12 at 0.2500 0.3274 0.0000
N ×8 at 0.9219 0.9219 0.9219
Volume 239.1 Å³ per formula unit, formation energy −0.354 eV/atom

### Rb2SnH12N6
Space group P-3 (No. 147), 21 atoms in the conventional cell
Cell: a = 6.599 Å, c = 5.605 Å
Rb ×2 at 0.6667 0.3333 0.3062
Sn ×1 at 0.0000 0.0000 0.5000
H ×6 at 0.2797 0.4166 0.2725
H ×6 at 0.0503 0.2595 0.1120
N ×6 at 0.1027 0.3103 0.2831
Volume 211.4 Å³ per formula unit, formation energy −0.313 eV/atom